# Mixtures of solids and their lowest-energy products at 0 K (computed)

EuO + Zr: no products of lower energy found
IrF3 + CoF2: no products of lower energy found
SiS2 + 2 Mg -> Si + 2 MgS   -107 ± 4 kcal/mol
3 Hg2Cl2 + 2 Dy -> 6 Hg + 2 DyCl3   -295 ± 6 kcal/mol


Eu2O3 + UO3: no products of lower energy found

RuO2 + OsO2: no products of lower energy found

Ce2S3 + TiS2: no products of lower energy found

AsF3 + Pr → As + PrF3
Formation energies (eV): AsF3 -9.01; Pr 0.00; As 0.00; PrF3 -17.62.
ΔE = 1×(0.00) + 1×(-17.62) − 1×(-9.01) − 1×(0.00) = -8.61 ± 0.1 eV

CCl3 + Y → C + YCl3
Formation energies (eV): CCl3 -1.15; Y 0.00; C 0.00; YCl3 -10.55.
ΔE = 1×(0.00) + 1×(-10.55) − 1×(-1.15) − 1×(0.00) = -9.40 ± 0.1 eV

GeO2 + 2 La2O3 → La4GeO8
Formation energies (eV): GeO2 -6.012; La2O3 -18.572; La4GeO8 -44.600.
ΔE = 1×(-44.600) − 1×(-6.012) − 2×(-18.572) ≈ -1.44 ± 0.2 eV


3 EuO + 2 In ⟶ EuIn2 + Eu2O3
Formation energies (kcal/mol): EuO -142.5; In 0.0; EuIn2 -43.8; Eu2O3 -398.4.
ΔE = 1×(-43.8) + 1×(-398.4) − 3×(-142.5) − 2×(0.0) ≈ -15 ± 4 kcal/mol

Au2O3 + Er2O3: no products of lower energy found

SiI4 + 10 PtI2 ⟶ 8 PtI3 + Pt2Si
Formation energies (kcal/mol): SiI4 -49.4; PtI2 -8.0; PtI3 -12.5; Pt2Si -42.7.
ΔE = 8×(-12.5) + 1×(-42.7) − 1×(-49.4) − 10×(-8.0) ≈ -13 ± 6 kcal/mol

VF5 + BF3: no products of lower energy found

HgS + Gd2S3: no products of lower energy found

3 ZnO + K2O ⟶ K2Zn3O4
Formation energies (kcal/mol): ZnO -84; K2O -84; K2Zn3O4 -356.
ΔE = 1×(-356) − 3×(-84) − 1×(-84) = -20 ± 3 kcal/mol

CoF2 + TcF4: no products of lower energy found

HgSe + PdSe: no products of lower energy found

CrN + In: no products of lower energy found

BeI2 + TiI4: no products of lower energy found


# Isostructural Eu4E6O, E = Cl, Br and I, P6_3mc (No. 186) (±0.03 eV per atom)

compound  a (Å)   c (Å)  volume per formula unit (Å³)  E–Eu distance (Å)  formation energy (eV per formula unit)
Eu4Cl6O   9.367   7.107  270.0                         2.93               −32.40
Eu4Br6O   9.747   7.456  306.7                         3.07               −28.61
Eu4I6O    10.334  7.973  368.7                         3.28               −24.08


# Relaxed crystal structures (±0.05 eV per atom)

### Eu3P
Space group P6_3/m (No. 176), 8 atoms in the conventional cell
Cell: a = 8.110 Å, c = 4.494 Å
Eu ×6 at 0.3821 0.3028 0.7500
P ×2 at 0.6667 0.3333 0.2500
Volume 128.1 Å³ per formula unit, formation energy -2.60 eV per formula unit

### Eu3P4
Space group Fdd2 (No. 43), 56 atoms in the conventional cell
Cell: a = 13.966 Å, b = 16.968 Å, c = 5.700 Å
Eu ×8 at 0.7500 0.7500 0.9956
Eu ×16 at 0.5016 0.6678 0.2521
P ×16 at 0.9106 0.8286 0.7458
P ×16 at 0.6673 0.7497 0.4966
Volume 168.8 Å³ per formula unit, formation energy -7.96 eV per formula unit

### EuP3
Space group C2/m (No. 12), 16 atoms in the conventional cell
Cell: a = 9.062 Å, b = 7.176 Å, c = 5.528 Å, β = 113.12 °
Eu ×4 at 0.3373 0.5000 0.1525
P ×8 at 0.8606 0.2396 0.6832
P ×4 at 0.9929 0.5000 0.6979
Volume 82.7 Å³ per formula unit, formation energy -3.13 eV per formula unit


# Isostructural EuGP, G = Cu, Ag and Au, P6_3/mmc (No. 194) (±0.05 eV/atom)

- EuCuP: a 4.093 Å, c 8.208 Å, volume per formula unit 59.5 Å³, formation energy from the elements −0.983 eV/atom
- EuAgP: a 4.373 Å, c 8.042 Å, volume per formula unit 66.6 Å³, formation energy from the elements −0.853 eV/atom
- EuAuP: a 4.284 Å, c 8.274 Å, volume per formula unit 65.7 Å³, formation energy from the elements −0.970 eV/atom